# Relaxed crystal structures (calculated, from a machine-learned potential, ±0.07 eV/atom)

### CaNpH9O9
Space group P-1 (No. 2), 40 atoms in the conventional cell
Cell: a = 6.370 Å, b = 7.981 Å, c = 8.397 Å, α = 80.67 °, β = 68.96 °, γ = 78.02 °
Ca ×2 at 0.1730 0.2862 0.8714
Np ×1 at 0.5000 0.5000 0.0000
Np ×1 at 0.5000 0.5000 0.5000
H ×2 at 0.8004 0.5550 0.6626
H ×2 at 0.9342 0.2870 0.2366
H ×2 at 0.1120 0.1249 0.2430
H ×2 at 0.0545 0.1537 0.6021
H ×2 at 0.8129 0.2247 0.7279
H ×2 at 0.1768 0.9281 0.8418
H ×2 at 0.3560 0.9037 0.9333
H ×2 at 0.6471 0.0316 0.6002
H ×2 at 0.6544 0.8331 0.6391
O ×2 at 0.4901 0.7246 0.0501
O ×2 at 0.8022 0.4514 0.9987
O ×2 at 0.8019 0.4640 0.3443
O ×2 at 0.5216 0.2730 0.6032
O ×2 at 0.6358 0.5831 0.7012
O ×2 at 0.0219 0.1878 0.1732
O ×2 at 0.9745 0.2096 0.7075
O ×2 at 0.2843 0.9863 0.8621
O ×2 at 0.7498 0.9225 0.5956
Volume 193.9 Å³ per formula unit, formation energy -1.710 eV/atom

---

### CaSnS3
Space group R3c (No. 161), 30 atoms in the conventional cell
Cell: a = 6.798 Å, c = 17.251 Å
Ca ×6 at 0.6667 0.3333 0.0472
Sn ×6 at 0.3333 0.6667 0.1604
S ×18 at 0.0411 0.7303 0.0980
Volume 115.1 Å³ per formula unit, formation energy -1.155 eV/atom
Same arrangement of atoms: YBiO3, ZnTiO3, ZnPbO3, MnSnO3

---

### Li2Eu5Sn7
Space group P2_12_12_1 (No. 19), 56 atoms in the conventional cell
Cell: a = 6.275 Å, b = 13.998 Å, c = 17.884 Å
Li ×4 at 0.9235 0.2207 0.0226
Li ×4 at 0.6028 0.7663 0.2301
Eu ×4 at 0.8689 0.1826 0.5390
Eu ×4 at 0.1368 0.9954 0.0163
Eu ×4 at 0.6470 0.4945 0.2629
Eu ×4 at 0.1398 0.4233 0.1208
Eu ×4 at 0.8745 0.1732 0.2137
Sn ×4 at 0.6478 0.0524 0.0679
Sn ×4 at 0.5964 0.1256 0.3715
Sn ×4 at 0.6539 0.0625 0.6920
Sn ×4 at 0.6655 0.6871 0.3782
Sn ×4 at 0.6380 0.3419 0.1173
Sn ×4 at 0.8571 0.3049 0.3790
Sn ×4 at 0.1231 0.1308 0.3760
Volume 392.7 Å³ per formula unit, formation energy -0.672 eV/atom

---

### Ba3Bi2N4
Space group P-1 (No. 2), 18 atoms in the conventional cell
Cell: a = 5.990 Å, b = 7.355 Å, c = 9.759 Å, α = 87.93 °, β = 74.30 °, γ = 82.50 °
Ba ×2 at 0.0353 0.7502 0.0266
Ba ×2 at 0.5909 0.9483 0.7937
Ba ×2 at 0.1946 0.6493 0.5912
Bi ×2 at 0.4697 0.5728 0.2008
Bi ×2 at 0.1544 0.1502 0.6184
N ×2 at 0.5216 0.7659 0.0328
N ×2 at 0.1027 0.9546 0.7917
N ×2 at 0.0915 0.5978 0.2922
N ×2 at 0.4605 0.2719 0.6216
Volume 205.2 Å³ per formula unit, formation energy -0.222 eV/atom

---

### Sr5Rh2N6
Space group Cc (No. 9), 52 atoms in the conventional cell
Cell: a = 10.384 Å, b = 7.012 Å, c = 12.959 Å, β = 102.52 °
Sr ×4 at 0.5596 0.2337 0.0016
Sr ×4 at 0.4540 0.2453 0.5021
Sr ×4 at 0.1645 0.8914 0.7193
Sr ×4 at 0.8420 0.8665 0.7751
Sr ×4 at 0.4987 0.8568 0.7495
Rh ×4 at 0.7682 0.0843 0.5608
Rh ×4 at 0.2309 0.0704 0.9461
N ×4 at 0.9485 0.0449 0.6231
N ×4 at 0.0499 0.0218 0.8689
N ×4 at 0.6419 0.0373 0.6480
N ×4 at 0.3618 0.0248 0.8589
N ×4 at 0.2773 0.0402 0.5761
N ×4 at 0.7026 0.8651 0.9206
Volume 230.3 Å³ per formula unit, formation energy -0.334 eV/atom

---

### C3NCl
Space group P2_1/m (No. 11), 10 atoms in the conventional cell
Cell: a = 3.290 Å, b = 6.711 Å, c = 5.428 Å, β = 92.51 °
C ×2 at 0.8258 0.2500 0.9225
C ×4 at 0.5113 0.0983 0.9947
N ×2 at 0.2192 0.2500 0.0468
Cl ×2 at 0.8718 0.2500 0.5910
Volume 59.9 Å³ per formula unit, formation energy 0.452 eV/atom

# Relaxed crystal structure (±0.03 eV per atom)

PbSeO3
Space group P2_1/m (No. 11), 10 atoms in the conventional cell
Cell: a = 4.518 Å, b = 5.482 Å, c = 6.507 Å, β = 106.48 °
Pb ×2 at 0.3668 0.7500 0.1984
Se ×2 at 0.9100 0.2500 0.3404
O ×4 at 0.2070 0.9861 0.8343
O ×2 at 0.7056 0.7500 0.6207
Volume 77.3 Å³ per formula unit, formation energy -5.59 eV per formula unit